# Reaction energies between solids at 0 K (computed)

Sb2Se3 + 3 Rb2Se ⟶ 2 Rb3SbSe3
Formation energies (kcal/mol): Sb2Se3 -32.1; Rb2Se -86.4; Rb3SbSe3 -179.0.
ΔE = 2×(-179.0) − 1×(-32.1) − 3×(-86.4) ≈ -67 ± 10 kcal/mol

3 ZrO2 + 2 Tm2O3 ⟶ Tm4Zr3O12
Formation energies (kcal/mol): ZrO2 -263; Tm2O3 -454; Tm4Zr3O12 -1712.
ΔE = 1×(-1712) − 3×(-263) − 2×(-454) = -15 ± 7 kcal/mol

2 K2O + MnO2 ⟶ K4MnO4
Formation energies (kcal/mol): K2O -83.7; MnO2 -126.7; K4MnO4 -354.3.
ΔE = 1×(-354.3) − 2×(-83.7) − 1×(-126.7) ≈ -60 ± 3 kcal/mol

LiBr + RbBr ⟶ RbLiBr2
Formation energies (kcal/mol): LiBr -82.4; RbBr -92.9; RbLiBr2 -175.5.
ΔE = 1×(-175.5) − 1×(-82.4) − 1×(-92.9) ≈ 0 ± 0.7 kcal/mol

3 K2S + 7 Er2S3 ⟶ 2 K3Er7S12
Formation energies (kcal/mol): K2S -87; Er2S3 -276; K3Er7S12 -1150.
ΔE = 2×(-1150) − 3×(-87) − 7×(-276) = -107 ± 20 kcal/mol

11 Al2O3 + K2O ⟶ 2 KAl11O17
Formation energies (kcal/mol): Al2O3 -402.7; K2O -83.7; KAl11O17 -2288.4.
ΔE = 2×(-2288.4) − 11×(-402.7) − 1×(-83.7) ≈ -63 ± 15 kcal/mol

---

PbF4 + SbF3 ⟶ PbSbF7   -71 ± 1.5 kcal/mol
GeO2 + Gd2O3 ⟶ Gd2GeO5   -17 ± 3 kcal/mol

---

Ta2O5 + 3 Ce2O3 ⟶ 2 Ce3TaO7   -3.42 ± 0.4 eV
Bi2O3 + 2 TeO2 ⟶ Bi2Te2O7   -0.64 ± 0.3 eV
As2O5 + 3 CoO ⟶ Co3As2O8   -2.41 ± 0.2 eV
FeCl2 + 6 NaCl ⟶ Na6FeCl8   -0.01 ± 0.11 eV